## Relaxed crystal structure (calculated, ±0.03 eV per atom)

### Eu2Zr2O7
Space group Pmma (No. 51), 22 atoms in the conventional cell
Cell: a = 7.444 Å, b = 3.603 Å, c = 10.669 Å
Eu ×2 at 0.5000 0.5000 0.5000; neighbours 6 O at 2.30 Å
Eu ×2 at 0.7500 0.0000 0.2249; neighbours 6 O at 2.21–2.32 Å
Zr ×2 at 0.2500 0.0000 0.2417; neighbours 8 O at 2.14–2.51 Å
Zr ×2 at 0.5000 0.5000 0.0000; neighbours 8 O at 2.17–2.34 Å
O ×4 at 0.4655 0.0000 0.6327; neighbours 3 Eu at 2.21–2.31 Å, 1 Zr at 2.51 Å
O ×2 at 0.7500 0.5000 0.8670; neighbours 4 Zr at 2.14–2.34 Å
O ×2 at 0.2500 0.5000 0.8954; neighbours 2 Zr at 2.17 Å, 2 Eu at 2.21 Å
O ×4 at 0.0208 0.0000 0.1163; neighbours 3 Zr at 2.17–2.19 Å, 1 Eu at 2.32 Å
O ×2 at 0.2500 0.5000 0.3740; neighbours 2 Zr at 2.29 Å, 2 Eu at 2.30 Å
Volume 143.1 Å³ per formula unit, formation energy -38.29 eV per formula unit

* * *

## Relaxed crystal structure (±3 kJ/mol per atom)

### KFeMo2O8
Space group P-3m1 (No. 164), 12 atoms in the conventional cell
Cell: a = 5.672 Å, c = 6.966 Å
K ×1 at 0.0000 0.0000 0.5000
Fe ×1 at 0.0000 0.0000 0.0000
Mo ×2 at 0.6667 0.3333 0.2500
O ×2 at 0.6667 0.3333 0.4969
O ×6 at 0.8385 0.6769 0.1702
Volume 194.0 Å³ per formula unit, formation energy -2314 kJ/mol